# Relaxed crystal structures (computed, from a machine-learned potential, ±0.05 eV per atom)

### Hg
Space group P1 (No. 1), 34 atoms in the conventional cell
Cell: a = 8.768 Å, b = 9.024 Å, c = 11.245 Å, α = 112.23 °, β = 90.33 °, γ = 101.47 °
Hg ×1 at 0.4710 0.2633 0.4943; neighbours 7 Hg at 2.93–3.24 Å
Hg ×1 at 0.4939 0.0954 0.6766; neighbours 8 Hg at 2.97–3.26 Å
Hg ×1 at 0.6110 0.4907 0.7640; neighbours 9 Hg at 3.02–3.29 Å
Hg ×1 at 0.4488 0.8216 0.4170; neighbours 8 Hg at 2.95–3.23 Å
Hg ×1 at 0.6231 0.6481 0.1658; neighbours 8 Hg at 2.97–3.23 Å
Hg ×1 at 0.4340 0.4161 0.3105; neighbours 6 Hg at 2.93–3.11 Å
Hg ×1 at 0.1351 0.7961 0.5106; neighbours 7 Hg at 2.93–3.13 Å
Hg ×1 at 0.9908 0.7458 0.2392; neighbours 8 Hg at 2.95–3.22 Å
Hg ×1 at 0.1090 0.4436 0.3694; neighbours 8 Hg at 2.93–3.18 Å
Hg ×1 at 0.8292 0.3764 0.5213; neighbours 7 Hg at 2.95–3.28 Å
Hg ×1 at 0.8346 0.1372 0.6467; neighbours 7 Hg at 2.93–3.20 Å
Hg ×1 at 0.9579 0.4842 0.8234; neighbours 9 Hg at 2.90–3.30 Å
Hg ×1 at 0.2913 0.4024 0.8883; neighbours 8 Hg at 2.93–3.30 Å
Hg ×1 at 0.4605 0.7493 0.9592; neighbours 8 Hg at 2.93–3.22 Å
Hg ×1 at 0.1809 0.1578 0.6291; neighbours 8 Hg at 2.85–3.14 Å
Hg ×1 at 0.8086 0.7869 0.9971; neighbours 8 Hg at 2.92–3.30 Å
Hg ×1 at 0.7741 0.4479 0.2910; neighbours 8 Hg at 2.95–3.22 Å
Hg ×1 at 0.7887 0.7918 0.4742; neighbours 8 Hg at 2.93–3.14 Å
Hg ×1 at 0.3251 0.1735 0.0461; neighbours 8 Hg at 2.96–3.24 Å
Hg ×1 at 0.5199 0.6577 0.5961; neighbours 7 Hg at 2.96–3.24 Å
Hg ×1 at 0.3682 0.9854 0.2433; neighbours 6 Hg at 2.96–3.25 Å
Hg ×1 at 0.6776 0.9604 0.8281; neighbours 9 Hg at 3.03–3.21 Å
Hg ×1 at 0.2899 0.8778 0.7837; neighbours 7 Hg at 2.99–3.14 Å
Hg ×1 at 0.6413 0.1063 0.1142; neighbours 8 Hg at 2.95–3.18 Å
Hg ×1 at 0.1449 0.8068 0.0091; neighbours 8 Hg at 2.92–3.27 Å
Hg ×1 at 0.9955 0.1314 0.1308; neighbours 8 Hg at 2.92–3.27 Å
Hg ×1 at 0.0346 0.0878 0.8522; neighbours 9 Hg at 2.99–3.14 Å
Hg ×1 at 0.9435 0.3938 0.0451; neighbours 7 Hg at 2.90–3.07 Å
Hg ×1 at 0.0881 0.1053 0.3704; neighbours 6 Hg at 2.85–3.06 Å
Hg ×1 at 0.9091 0.7296 0.7034; neighbours 8 Hg at 2.99–3.30 Å
Hg ×1 at 0.2678 0.5787 0.1658; neighbours 7 Hg at 2.95–3.18 Å
Hg ×1 at 0.2089 0.5066 0.6477; neighbours 5 Hg at 2.96–3.05 Å
Hg ×1 at 0.6128 0.3221 0.9510; neighbours 8 Hg at 2.94–3.20 Å
Hg ×1 at 0.7304 0.0223 0.3355; neighbours 7 Hg at 3.00–3.25 Å
Volume 23.6 Å³ per formula unit, formation energy 0.01 eV per formula unit

### Hg
Space group I4_1/amd (No. 141), 4 atoms in the conventional cell, origin choice 2
Cell: a = 5.716 Å, c = 2.995 Å
Hg ×4 at 0.0000 0.7500 0.1250; neighbours 6 Hg at 2.95–2.99 Å
Volume 24.5 Å³ per formula unit, formation energy 0.02 eV per formula unit

### Hg
Space group Cc (No. 9), 16 atoms in the conventional cell
Cell: a = 8.058 Å, b = 8.050 Å, c = 5.708 Å, β = 90.12 °
Hg ×4 at 0.2507 0.7496 0.9993; neighbours 12 Hg at 3.17–3.20 Å
Hg ×4 at 0.8754 0.6253 0.9992; neighbours 6 Hg at 2.85–3.19 Å
Hg ×4 at 0.6252 0.8750 0.9988; neighbours 6 Hg at 2.85–3.19 Å
Hg ×4 at 0.9999 0.9999 0.2527; neighbours 6 Hg at 2.85–3.20 Å
Volume 23.1 Å³ per formula unit, formation energy 0.03 eV per formula unit

### Hg
Space group P6_3/mmc (No. 194), 4 atoms in the conventional cell
Cell: a = 3.235 Å, c = 10.154 Å
Hg ×2 at 0.0000 0.0000 0.0000; neighbours 12 Hg at 3.15–3.24 Å
Hg ×2 at 0.3333 0.6667 0.2500; neighbours 12 Hg at 3.15–3.24 Å
Volume 23.1 Å³ per formula unit, formation energy 0.02 eV per formula unit

### Hg
Space group C2/m (No. 12), 2 atoms in the conventional cell
Cell: a = 3.680 Å, b = 4.670 Å, c = 2.972 Å, β = 110.74 °
Hg ×2 at 0.5000 0.0000 0.0000; neighbours 6 Hg at 2.97 Å
Volume 23.9 Å³ per formula unit, formation energy 0.01 eV per formula unit

### Hg
Space group C2/m (No. 12), 6 atoms in the conventional cell
Cell: a = 5.104 Å, b = 3.671 Å, c = 7.992 Å, β = 108.35 °
Hg ×4 at 0.6594 0.0000 0.8333; neighbours 8 Hg at 3.12–3.14 Å
Hg ×2 at 0.0000 0.0000 0.5000; neighbours 8 Hg at 3.12–3.14 Å
Volume 23.7 Å³ per formula unit, formation energy 0.02 eV per formula unit

### Hg
Space group C2/m (No. 12), 2 atoms in the conventional cell
Cell: a = 2.834 Å, b = 5.663 Å, c = 3.153 Å, β = 116.08 °
Hg ×2 at 0.5000 0.0000 0.5000; neighbours 10 Hg at 2.83–3.18 Å
Volume 22.7 Å³ per formula unit, formation energy 0.01 eV per formula unit

### HoHg
Space group Pm-3m (No. 221), 2 atoms in the conventional cell
Cell: a = 3.640 Å
Ho ×1 at 0.0000 0.0000 0.0000; neighbours 8 Hg at 3.15 Å, 6 Ho at 3.64 Å
Hg ×1 at 0.5000 0.5000 0.5000; neighbours 8 Ho at 3.15 Å
Volume 48.2 Å³ per formula unit, formation energy -1.31 eV per formula unit

---

HoHg2
Space group P6/mmm (No. 191), 3 atoms in the conventional cell
Cell: a = 4.805 Å, c = 3.404 Å
Ho ×1 at 0.0000 0.0000 0.0000; neighbours 12 Hg at 3.25 Å, 2 Ho at 3.40 Å
Hg ×2 at 0.6667 0.3333 0.5000; neighbours 3 Hg at 2.77 Å, 6 Ho at 3.25 Å
Volume 68.1 Å³ per formula unit, formation energy -1.79 eV per formula unit

HoLuHg2
Space group Fm-3m (No. 225), 16 atoms in the conventional cell
Cell: a = 7.237 Å
Ho ×4 at 0.0000 0.0000 0.0000; neighbours 8 Hg at 3.13 Å, 6 Lu at 3.62 Å
Lu ×4 at 0.0000 0.5000 0.0000; neighbours 8 Hg at 3.13 Å, 6 Ho at 3.62 Å
Hg ×8 at 0.7500 0.7500 0.7500; neighbours 4 Ho at 3.13 Å, 4 Lu at 3.13 Å
Volume 94.8 Å³ per formula unit, formation energy -2.55 eV per formula unit

MgHoHg2
Space group Fm-3m (No. 225), 16 atoms in the conventional cell
Cell: a = 7.041 Å
Ho ×4 at 0.0000 0.0000 0.0000; neighbours 8 Hg at 3.05 Å, 6 Mg at 3.52 Å
Mg ×4 at 0.5000 0.5000 0.5000; neighbours 8 Hg at 3.05 Å, 6 Ho at 3.52 Å
Hg ×8 at 0.2500 0.2500 0.7500; neighbours 4 Mg at 3.05 Å, 4 Ho at 3.05 Å
Volume 87.3 Å³ per formula unit, formation energy -2.32 eV per formula unit

Ho2OsHg
Space group Fm-3m (No. 225), 16 atoms in the conventional cell
Cell: a = 6.981 Å
Ho ×8 at 0.2500 0.7500 0.2500; neighbours 4 Hg at 3.02 Å, 4 Os at 3.02 Å, 6 Ho at 3.49 Å
Hg ×4 at 0.0000 0.0000 0.0000; neighbours 8 Ho at 3.02 Å
Os ×4 at 0.0000 0.5000 0.0000; neighbours 8 Ho at 3.02 Å
Volume 85.0 Å³ per formula unit, formation energy -1.44 eV per formula unit

TbHoHg2
Space group Fm-3m (No. 225), 16 atoms in the conventional cell
Cell: a = 7.315 Å
Tb ×4 at 0.5000 0.5000 0.0000; neighbours 8 Hg at 3.17 Å, 6 Ho at 3.66 Å
Ho ×4 at 0.0000 0.0000 0.5000; neighbours 8 Hg at 3.17 Å, 6 Tb at 3.66 Å
Hg ×8 at 0.2500 0.2500 0.2500; neighbours 4 Tb at 3.17 Å, 4 Ho at 3.17 Å
Volume 97.8 Å³ per formula unit, formation energy -2.60 eV per formula unit

Ho2HgTl
Space group Fm-3m (No. 225), 16 atoms in the conventional cell
Cell: a = 7.384 Å
Ho ×8 at 0.7500 0.2500 0.7500; neighbours 4 Hg at 3.20 Å, 4 Tl at 3.20 Å, 6 Ho at 3.69 Å
Tl ×4 at 0.5000 0.0000 0.5000; neighbours 8 Ho at 3.20 Å
Hg ×4 at 0.0000 0.0000 0.5000; neighbours 8 Ho at 3.20 Å
Volume 100.6 Å³ per formula unit, formation energy -2.32 eV per formula unit